Relaxed crystal structures (computed, machine-learned potential, ±0.03 eV per atom)

BaCuYCrO5
Space group P4mm (No. 99), 9 atoms in the conventional cell
Cell: a = 3.862 Å, c = 7.532 Å
Ba ×1 at 0.0000 0.0000 0.9800; neighbours 12 O at 2.74–3.14 Å
Y ×1 at 0.0000 0.0000 0.4589; neighbours 8 O at 2.37–2.41 Å
Cr ×1 at 0.5000 0.5000 0.7006; neighbours 5 O at 1.84–1.97 Å
Cu ×1 at 0.5000 0.5000 0.2472; neighbours 5 O at 1.94–2.28 Å
O ×2 at 0.0000 0.5000 0.6505; neighbours 2 Cr at 1.97 Å, 2 Y at 2.41 Å, 2 Ba at 3.14 Å
O ×2 at 0.0000 0.5000 0.2775; neighbours 2 Cu at 1.94 Å, 2 Y at 2.37 Å, 2 Ba at 2.96 Å
O ×1 at 0.5000 0.5000 0.9451; neighbours 1 Cr at 1.84 Å, 1 Cu at 2.28 Å, 4 Ba at 2.74 Å
Volume 112.3 Å³ per formula unit, formation energy -23.56 eV per formula unit

BaCu3CrSe4
Space group R3m (No. 160), 27 atoms in the conventional cell
Cell: a = 8.845 Å, c = 9.361 Å
Ba ×3 at 0.0000 0.0000 0.6083; neighbours 7 Se at 3.07–3.32 Å
Cr ×3 at 0.0000 0.0000 0.0050; neighbours 4 Se at 2.37 Å
Cu ×9 at 0.8473 0.1527 0.1595; neighbours 4 Se at 2.52–2.59 Å
Se ×9 at 0.1971 0.8029 0.5512; neighbours 1 Cr at 2.37 Å, 3 Cu at 2.56–2.59 Å, 2 Ba at 3.07–3.32 Å
Se ×3 at 0.0000 0.0000 0.2588; neighbours 1 Cr at 2.38 Å, 3 Cu at 2.52 Å, 1 Ba at 3.27 Å
Volume 211.4 Å³ per formula unit, formation energy -6.48 eV per formula unit

Ba2EuCrO6
Space group P4_2/mnm (No. 136), 20 atoms in the conventional cell
Cell: a = 5.828 Å, c = 8.323 Å
Ba ×4 at 0.5000 0.0000 0.2500; neighbours 12 O at 2.92–2.94 Å
Eu ×2 at 0.5000 0.5000 0.0000; neighbours 6 O at 2.21–2.32 Å
Cr ×2 at 0.5000 0.5000 0.5000; neighbours 6 O at 1.80–1.93 Å
O ×4 at 0.5000 0.5000 0.2684; neighbours 1 Cr at 1.93 Å, 1 Eu at 2.23 Å, 4 Ba at 2.92 Å
O ×4 at 0.2187 0.7813 0.0000; neighbours 1 Cr at 1.80 Å, 1 Eu at 2.32 Å, 4 Ba at 2.94 Å
O ×4 at 0.2677 0.7323 0.5000; neighbours 1 Cr at 1.91 Å, 1 Eu at 2.21 Å, 4 Ba at 2.93 Å
Volume 141.3 Å³ per formula unit, formation energy -27.93 eV per formula unit

Ba2EuCrO6
Space group Fm-3m (No. 225), 40 atoms in the conventional cell
Cell: a = 8.258 Å
Ba ×8 at 0.2500 0.7500 0.7500; neighbours 12 O at 2.93 Å
Eu ×4 at 0.5000 0.0000 0.0000; neighbours 6 O at 2.25 Å
Cr ×4 at 0.0000 0.0000 0.0000; neighbours 6 O at 1.88 Å
O ×24 at 0.2275 0.0000 0.0000; neighbours 1 Cr at 1.88 Å, 1 Eu at 2.25 Å, 4 Ba at 2.93 Å
Volume 140.8 Å³ per formula unit, formation energy -27.90 eV per formula unit

BaEuCr4O12
Space group P1 (No. 1), 18 atoms in the conventional cell
Cell: a = 6.053 Å, b = 6.603 Å, c = 6.634 Å, α = 94.67 °, β = 91.87 °, γ = 91.15 °
Ba ×1 at 0.4479 0.9157 0.3679; neighbours 7 O at 2.50–2.91 Å
Eu ×1 at 0.9424 0.5473 0.0483; neighbours 7 O at 2.14–2.65 Å
Cr ×1 at 0.4669 0.7343 0.8753; neighbours 5 O at 1.85–2.04 Å
Cr ×1 at 0.4077 0.2667 0.0218; neighbours 4 O at 1.61–1.75 Å
Cr ×1 at 0.9799 0.7536 0.6055; neighbours 5 O at 1.75–2.02 Å
Cr ×1 at 0.8931 0.2523 0.5190; neighbours 4 O at 1.60–1.68 Å
O ×1 at 0.2512 0.7114 0.0632; neighbours 1 Cr at 1.85 Å, 1 Eu at 2.14 Å, 1 Ba at 2.58 Å
O ×1 at 0.3892 0.3045 0.2634; neighbours 1 Cr at 1.61 Å, 1 Ba at 2.74 Å
O ×1 at 0.6489 0.2075 0.5941; neighbours 1 Cr at 1.60 Å, 1 Ba at 2.60 Å
O ×1 at 0.7862 0.7778 0.8014; neighbours 2 Cr at 1.78–2.03 Å, 1 Eu at 2.50 Å
O ×1 at 0.2779 0.7500 0.6522; neighbours 2 Cr at 1.82–1.85 Å, 1 Ba at 2.50 Å
O ×1 at 0.1585 0.2671 0.9289; neighbours 1 Cr at 1.61 Å, 1 Eu at 2.38 Å
O ×1 at 0.8799 0.2846 0.2762; neighbours 1 Cr at 1.64 Å, 1 Eu at 2.42 Å
O ×1 at 0.8642 0.7170 0.3596; neighbours 1 Cr at 1.75 Å, 1 Eu at 2.33 Å, 1 Ba at 2.86 Å
O ×1 at 0.5690 0.4640 0.9363; neighbours 2 Cr at 1.75–1.97 Å, 1 Eu at 2.40 Å
O ×1 at 0.5059 0.0346 0.9731; neighbours 2 Cr at 1.67–2.04 Å, 1 Ba at 2.83 Å
O ×1 at 0.9884 0.4645 0.6552; neighbours 2 Cr at 1.68–1.97 Å, 1 Eu at 2.65 Å
O ×1 at 0.0428 0.0473 0.5585; neighbours 2 Cr at 1.68–2.02 Å, 1 Ba at 2.91 Å
Volume 264.1 Å³ per formula unit, formation energy -38.45 eV per formula unit

BaEuCrSnO6
Space group F-43m (No. 216), 40 atoms in the conventional cell
Cell: a = 7.930 Å
Ba ×4 at 0.2500 0.2500 0.2500; neighbours 12 O at 2.80 Å
Eu ×4 at 0.7500 0.7500 0.7500; neighbours 12 O at 2.80 Å
Cr ×4 at 0.0000 0.0000 0.0000; neighbours 6 O at 1.95 Å
Sn ×4 at 0.5000 0.0000 0.0000; neighbours 6 O at 2.01 Å
O ×24 at 0.5000 0.2539 0.0000; neighbours 1 Cr at 1.95 Å, 1 Sn at 2.01 Å, 2 Eu at 2.80 Å, 2 Ba at 2.80 Å
Volume 124.7 Å³ per formula unit, formation energy -26.06 eV per formula unit

BaSrEuCrO6
Space group F-43m (No. 216), 40 atoms in the conventional cell
Cell: a = 8.197 Å
Ba ×4 at 0.0000 0.5000 0.0000; neighbours 12 O at 2.90 Å
Sr ×4 at 0.0000 0.0000 0.0000; neighbours 12 O at 2.90 Å
Eu ×4 at 0.2500 0.2500 0.2500; neighbours 6 O at 2.23 Å
Cr ×4 at 0.2500 0.2500 0.7500; neighbours 6 O at 1.87 Å
O ×24 at 0.9779 0.2500 0.2500; neighbours 1 Cr at 1.87 Å, 1 Eu at 2.23 Å, 2 Sr at 2.90 Å, 2 Ba at 2.90 Å
Volume 137.7 Å³ per formula unit, formation energy -27.54 eV per formula unit

BaCrF7
Space group P2_1/c (No. 14), 36 atoms in the conventional cell
Cell: a = 5.300 Å, b = 9.691 Å, c = 9.675 Å, β = 93.94 °
Ba ×4 at 0.7462 0.2880 0.5024; neighbours 12 F at 2.60–2.94 Å
Cr ×4 at 0.8148 0.6075 0.1932; neighbours 6 F at 1.76–1.83 Å
F ×4 at 0.9041 0.4561 0.8694; neighbours 1 Cr at 1.76 Å, 1 Ba at 2.85 Å
F ×4 at 0.6476 0.0422 0.6406; neighbours 1 Cr at 1.76 Å, 1 Ba at 2.80 Å
F ×4 at 0.5392 0.6909 0.2487; neighbours 1 Cr at 1.78 Å, 2 Ba at 2.93 Å
F ×4 at 0.1037 0.4626 0.6373; neighbours 1 Cr at 1.80 Å, 2 Ba at 2.80–2.91 Å
F ×4 at 0.7476 0.8097 0.5256; neighbours 1 Cr at 1.82 Å, 2 Ba at 2.78–2.88 Å
F ×4 at 0.0018 0.7596 0.2455; neighbours 1 Cr at 1.83 Å, 2 Ba at 2.74–2.84 Å
F ×4 at 0.5926 0.9692 0.0823; neighbours 2 Ba at 2.60–2.62 Å
Volume 123.9 Å³ per formula unit, formation energy -25.34 eV per formula unit